Crystal structures (computed, ±0.05 eV/atom)

### VF4
Space group C2/c (No. 15), 20 atoms in the conventional cell
Cell: a = 10.947 Å, b = 5.058 Å, c = 5.286 Å, β = 93.77 °
V ×4 at 0.7500 0.2500 0.0000; neighbours 6 F at 1.72–1.92 Å
F ×8 at 0.2136 0.5607 0.3010; neighbours 2 V at 1.92 Å
F ×8 at 0.9005 0.1549 0.0423; neighbours 1 V at 1.72 Å
Volume 73.0 Å³ per formula unit, formation energy -2.857 eV/atom

### Ba2AlSb3O8
Space group P4/mmm (No. 123), 14 atoms in the conventional cell
Cell: a = 4.191 Å, c = 11.837 Å
Ba ×2 at 0.5000 0.5000 0.1768; neighbours 12 O at 2.78–2.96 Å
Al ×1 at 0.5000 0.5000 0.5000
Sb ×2 at 0.0000 0.0000 0.3502; neighbours 5 O at 2.10 Å
Sb ×1 at 0.0000 0.0000 0.0000; neighbours 6 O at 2.04–2.10 Å
O ×4 at 0.0000 0.5000 0.3313; neighbours 2 Sb at 2.11 Å, 2 Ba at 2.78 Å
O ×2 at 0.5000 0.0000 0.0000; neighbours 2 Sb at 2.10 Å, 4 Ba at 2.96 Å
O ×2 at 0.0000 0.0000 0.1727; neighbours 2 Sb at 2.04–2.10 Å, 4 Ba at 2.96 Å
Volume 207.9 Å³ per formula unit, formation energy -1.826 eV/atom

### Ga2BiN
Space group R3m (No. 160), 12 atoms in the conventional cell
Cell: a = 3.212 Å, c = 26.360 Å
Ga ×3 at 0.6667 0.3333 0.2587; neighbours 1 N at 2.01 Å
Ga ×3 at 0.3333 0.6667 0.0251; neighbours 3 N at 1.96 Å, 1 Bi at 2.80 Å
Bi ×3 at 0.3333 0.6667 0.1313; neighbours 1 Ga at 2.80 Å, 6 Bi at 3.21 Å
N ×3 at 0.0000 0.0000 0.0016; neighbours 4 Ga at 1.96–2.01 Å
Volume 78.5 Å³ per formula unit, formation energy -0.069 eV/atom

### SrEuMnZrO6
Space group F-43m (No. 216), 40 atoms in the conventional cell
Cell: a = 7.883 Å
Sr ×4 at 0.2500 0.2500 0.7500; neighbours 12 O at 2.79 Å
Eu ×4 at 0.2500 0.2500 0.2500; neighbours 12 O at 2.79 Å
Zr ×4 at 0.5000 0.5000 0.5000; neighbours 6 O at 2.05 Å
Mn ×4 at 0.0000 0.5000 0.5000; neighbours 6 O at 1.89 Å
O ×24 at 0.2396 0.5000 0.5000; neighbours 1 Mn at 1.89 Å, 1 Zr at 2.05 Å, 2 Eu at 2.79 Å, 2 Sr at 2.79 Å
Volume 122.5 Å³ per formula unit, formation energy -3.116 eV/atom

### ErMo2SbO9
Space group C2/c (No. 15), 104 atoms in the conventional cell
Cell: a = 12.824 Å, b = 13.980 Å, c = 10.627 Å, β = 123.91 °
Er ×4 at 0.0000 0.6697 0.7500; neighbours 8 O at 2.28–2.42 Å
Er ×4 at 0.0000 0.1262 0.7500; neighbours 8 O at 2.30–2.37 Å
Sb ×8 at 0.8650 0.5191 0.9662; neighbours 4 O at 1.99–2.25 Å
Mo ×8 at 0.3467 0.3929 0.4729; neighbours 5 O at 1.73–2.71 Å
Mo ×8 at 0.2538 0.3121 0.8042; neighbours 4 O at 1.74–1.81 Å
O ×8 at 0.4194 0.4858 0.6015; neighbours 1 Mo at 1.73 Å, 1 Er at 2.37 Å
O ×8 at 0.9181 0.7851 0.5670; neighbours 1 Mo at 1.76 Å, 1 Er at 2.28 Å
O ×8 at 0.3666 0.4117 0.3233; neighbours 1 Mo at 1.77 Å, 1 Er at 2.30 Å
O ×8 at 0.8132 0.5912 0.5767; neighbours 1 Mo at 1.82 Å, 1 Sb at 2.25 Å, 1 Er at 2.33 Å
O ×8 at 0.8611 0.8341 0.9970; neighbours 1 Mo at 1.74 Å, 1 Er at 2.32 Å
O ×8 at 0.1163 0.2635 0.7718; neighbours 1 Mo at 1.74 Å, 1 Er at 2.36 Å
O ×8 at 0.8204 0.7296 0.7440; neighbours 2 Mo at 1.75–2.71 Å, 1 Er at 2.42 Å
O ×8 at 0.2148 0.4245 0.7021; neighbours 1 Mo at 1.81 Å, 1 Sb at 1.99 Å
O ×8 at 0.9816 0.5579 0.8979; neighbours 2 Sb at 1.99–2.07 Å, 1 Er at 2.32 Å
Volume 197.6 Å³ per formula unit, formation energy -2.326 eV/atom

### KGdHf2O6
Space group Fm-3m (No. 225), 40 atoms in the conventional cell
Cell: a = 8.159 Å
K ×4 at 0.0000 0.0000 0.0000; neighbours 12 O at 2.88 Å
Gd ×4 at 0.0000 0.5000 0.0000; neighbours 12 O at 2.88 Å
Hf ×8 at 0.7500 0.2500 0.2500; neighbours 6 O at 2.04 Å
O ×24 at 0.7500 0.2500 0.5000; neighbours 2 Hf at 2.04 Å, 2 K at 2.88 Å, 2 Gd at 2.88 Å
Volume 135.8 Å³ per formula unit, formation energy -3.368 eV/atom


Polymorphs of Li2V2OF6 (±1.7 kcal/mol)

1) P-1, 128.9 Å³ per formula unit, energy above the lowest 4.2 kcal/mol
   Li: 4 to 5 F at 1.86–2.13 Å
   V: 4 to 5 F at 1.90–2.15 Å, 1 to 2 O at 1.85–2.05 Å
   O: 3 V at 1.85–2.05 Å
   F: 1 to 2 V at 1.90–2.15 Å, 0 to 3 Li at 1.86–2.13 Å
2) P1, 132.7 Å³ per formula unit, energy above the lowest 0.0 kcal/mol
   Li: 3 to 4 F at 1.79–1.94 Å, 0 to 1 O at 1.91 Å
   V: 1 to 2 O at 1.83–2.04 Å, 4 to 5 F at 1.84–2.08 Å
   O: 2 to 3 V at 1.83–2.04 Å, 0 to 1 Li at 1.91 Å
   F: 0 to 2 Li at 1.79–1.94 Å, 1 to 3 V at 1.84–2.08 Å
3) P-1, 140.7 Å³ per formula unit, energy above the lowest 10.0 kcal/mol
   Li: 3 to 4 F at 1.80–1.93 Å, 0 to 1 O at 1.91 Å
   V: 1 O at 1.83 Å, 5 F at 1.86–2.08 Å
   O: 2 V at 1.83 Å, 1 Li at 1.91 Å
   F: 0 to 2 Li at 1.80–1.93 Å, 1 to 3 V at 1.86–2.08 Å
4) P-1, 124.3 Å³ per formula unit, energy above the lowest 0.3 kcal/mol
   Li: 4 F at 1.80–1.94 Å
   V: 4 to 5 F at 1.84–2.09 Å, 1 to 2 O at 1.84–1.98 Å
   O: 3 V at 1.84–1.98 Å
   F: 0 to 2 Li at 1.80–1.94 Å, 1 to 3 V at 1.84–2.09 Å


Polymorphs of V6O7F5 (±7 meV/atom)

1) P1, 190.3 Å³ per formula unit, energy above the lowest 20 meV/atom; a = 4.558 Å, b = 5.505 Å, c = 7.605 Å, α = 86.1 °, β = 88.9 °, γ = 89.2 °
   V: 2 to 4 O at 1.83–2.05 Å, 2 to 4 F at 1.95–2.15 Å, 0 to 1 V at 2.82 Å
   O: 3 V at 1.83–2.05 Å
   F: 3 V at 1.95–2.15 Å

2) Pm, 190.9 Å³ per formula unit, energy above the lowest 0 meV/atom; a = 4.592 Å, b = 9.056 Å, c = 4.594 Å, β = 92.4 °
   V: 3 to 4 O at 1.83–1.98 Å, 2 to 3 F at 2.02–2.13 Å
   O: 3 V at 1.83–1.98 Å
   F: 3 V at 2.02–2.13 Å

3) Amm2, 191.5 Å³ per formula unit, energy above the lowest 19 meV/atom; a = 8.957 Å, b = 6.311 Å, c = 6.775 Å
   V: 2 to 5 O at 1.76–1.97 Å, 1 to 4 F at 2.00–2.28 Å, 0 to 1 V at 2.86 Å
   O: 3 V at 1.76–1.97 Å
   F: 3 V at 2.00–2.28 Å

4) P1, 191.4 Å³ per formula unit, energy above the lowest 2 meV/atom; a = 5.495 Å, b = 5.496 Å, c = 7.195 Å, α = 72.6 °, β = 72.1 °, γ = 71.8 °
   V: 3 to 4 O at 1.75–2.04 Å, 2 to 3 F at 1.97–2.15 Å
   O: 3 V at 1.75–2.04 Å
   F: 3 V at 1.97–2.15 Å


Crystal structures (±0.7 kcal/mol per atom)

LiV2O3F3
Space group P1 (No. 1), 27 atoms in the conventional cell
Cell: a = 5.015 Å, b = 5.027 Å, c = 13.370 Å, α = 89.69 °, β = 89.35 °, γ = 60.45 °
Li ×1 at 0.3222 0.3363 0.5411
Li ×1 at 0.6843 0.6344 0.8703
Li ×1 at 0.0134 0.0159 0.2023
V ×1 at 0.0144 0.0233 0.4956
V ×1 at 0.3256 0.2909 0.8292
V ×1 at 0.3156 0.3780 0.3194
V ×1 at 0.7239 0.6509 0.1632
V ×1 at 0.0460 0.9694 0.9865
V ×1 at 0.6847 0.6705 0.6518
O ×1 at 0.2478 0.0653 0.4199
O ×1 at 0.4007 0.0052 0.7549
O ×1 at 0.0454 0.2897 0.9196
O ×1 at 0.0029 0.3748 0.2513
O ×1 at 0.3787 0.6210 0.2551
O ×1 at 0.9557 0.3203 0.5890
O ×1 at 0.2910 0.6674 0.9232
O ×1 at 0.9325 0.7365 0.0888
O ×1 at 0.6995 0.9400 0.5850
F ×1 at 0.6739 0.0265 0.9174
F ×1 at 0.6258 0.2856 0.4290
F ×1 at 0.7468 0.3084 0.0913
F ×1 at 0.0438 0.6605 0.4224
F ×1 at 0.5913 0.4276 0.7588
F ×1 at 0.3261 0.6944 0.5828
F ×1 at 0.3292 0.9381 0.0926
F ×1 at 0.9855 0.6142 0.7558
F ×1 at 0.6383 0.0023 0.2540
Volume 97.8 Å³ per formula unit, formation energy -568 kcal/mol

Li4V2OF7
Space group P1 (No. 1), 14 atoms in the conventional cell
Cell: a = 5.827 Å, b = 5.883 Å, c = 5.885 Å, α = 61.55 °, β = 60.48 °, γ = 60.81 °
Li ×1 at 0.9979 0.5053 0.4955
Li ×1 at 0.4839 0.5059 0.5131
Li ×1 at 0.8883 0.8908 0.8604
Li ×1 at 0.1243 0.1040 0.1308
V ×1 at 0.4966 0.5006 0.9966
V ×1 at 0.4834 0.9861 0.5157
O ×1 at 0.2813 0.7602 0.7342
F ×1 at 0.2679 0.2488 0.7246
F ×1 at 0.2563 0.7190 0.2691
F ×1 at 0.7247 0.2420 0.2674
F ×1 at 0.2535 0.2451 0.2626
F ×1 at 0.7452 0.7506 0.7400
F ×1 at 0.7445 0.7658 0.2655
F ×1 at 0.7520 0.2787 0.7274
Volume 145.6 Å³ per formula unit, formation energy -969 kcal/mol


Average voltages against Li, lowest structures at 0 K (±0.13 V)

composition without Li,step,Li per unit of it,voltage against Li metal (V)
VOF4,LiVOF4 to Li2VOF4,1 to 2,4.28
VOF5,Li2VOF5 to Li3VOF5,2 to 3,4.21


Crystal structures (±0.05 eV per atom)

LiV3F10
Space group P2_1/m (No. 11), 28 atoms in the conventional cell
Cell: a = 6.318 Å, b = 7.485 Å, c = 7.230 Å, β = 90.19 °
Li ×2 at 0.1729 0.2500 0.3906
V ×2 at 0.0000 0.5000 0.0000
V ×4 at 0.4937 0.4981 0.7316
F ×2 at 0.0807 0.7500 0.0053
F ×2 at 0.5000 0.0000 0.0000
F ×4 at 0.1935 0.0463 0.8040
F ×4 at 0.7980 0.9343 0.8026
F ×2 at 0.5820 0.2500 0.7326
F ×2 at 0.4154 0.7500 0.7257
F ×4 at 0.3371 0.4358 0.4982
Volume 171.0 Å³ per formula unit, formation energy -43.44 eV per formula unit

---

Sb9PO25
Space group I-4 (No. 82), 70 atoms in the conventional cell
Cell: a = 15.135 Å, c = 3.852 Å
Sb ×2 at 0.0000 0.5000 0.2500
Sb ×8 at 0.7205 0.1029 0.7287
Sb ×8 at 0.8263 0.8788 0.7737
P ×2 at 0.0000 0.0000 0.0000
O ×2 at 0.0000 0.5000 0.7500
O ×8 at 0.6019 0.0782 0.7561
O ×8 at 0.7248 0.8078 0.7982
O ×8 at 0.7593 0.1082 0.2270
O ×8 at 0.7660 0.9848 0.7209
O ×8 at 0.8540 0.1491 0.7247
O ×8 at 0.9363 0.0542 0.2257
Volume 441.2 Å³ per formula unit, formation energy -52.81 eV per formula unit

---

LiBiCSO7
Space group P2_1 (No. 4), 22 atoms in the conventional cell
Cell: a = 5.099 Å, b = 6.747 Å, c = 9.150 Å, β = 91.38 °
Li ×2 at 0.3158 0.9963 0.8448
Bi ×2 at 0.8222 0.7528 0.6222
C ×2 at 0.8279 0.7524 0.9066
S ×2 at 0.6781 0.2479 0.6234
O ×2 at 0.1809 0.1993 0.9670
O ×2 at 0.0453 0.7700 0.8311
O ×2 at 0.6149 0.7925 0.8229
O ×2 at 0.7925 0.4212 0.6982
O ×2 at 0.8816 0.0889 0.6285
O ×2 at 0.3636 0.7981 0.5353
O ×2 at 0.4352 0.1828 0.6849
Volume 157.4 Å³ per formula unit, formation energy -17.51 eV per formula unit

---

CsMgAlMo2O8
Space group P3m1 (No. 156), 13 atoms in the conventional cell
Cell: a = 5.599 Å, c = 8.503 Å
Cs ×1 at 0.6667 0.3333 0.9712
Mg ×1 at 0.0000 0.0000 0.1646
Al ×1 at 0.6667 0.3333 0.5045
Mo ×1 at 0.0000 0.0000 0.6984
Mo ×1 at 0.3333 0.6667 0.3121
O ×1 at 0.0000 0.0000 0.9059
O ×1 at 0.3333 0.6667 0.1071
O ×3 at 0.8251 0.6501 0.6404
O ×3 at 0.5055 0.0110 0.3858
Volume 230.9 Å³ per formula unit, formation energy -26.68 eV per formula unit

---

Ho4Zr3O12
Space group P-1 (No. 2), 19 atoms in the conventional cell
Cell: a = 6.287 Å, b = 6.342 Å, c = 6.503 Å, α = 99.85 °, β = 98.51 °, γ = 99.64 °
Ho ×2 at 0.3874 0.6992 0.8658
Ho ×2 at 0.6976 0.8655 0.3905
Zr ×1 at 0.0000 0.0000 0.0000
Zr ×2 at 0.8494 0.3971 0.6717
O ×2 at 0.0244 0.6781 0.8856
O ×2 at 0.6856 0.9339 0.0593
O ×2 at 0.9219 0.0860 0.6942
O ×2 at 0.5889 0.1882 0.4348
O ×2 at 0.1714 0.4303 0.5745
O ×2 at 0.4149 0.5830 0.1796
Volume 247.7 Å³ per formula unit, formation energy -74.05 eV per formula unit

---

H3SiI
Space group P2_1/c (No. 14), 20 atoms in the conventional cell
Cell: a = 4.472 Å, b = 8.265 Å, c = 10.545 Å, β = 102.81 °
Si ×4 at 0.4354 0.0719 0.2060
H ×4 at 0.6614 0.1665 0.2993
H ×4 at 0.5815 0.9630 0.1276
H ×4 at 0.2183 0.5136 0.7686
I ×4 at 0.1298 0.2690 0.0560
Volume 95.0 Å³ per formula unit, formation energy -0.64 eV per formula unit


Polymorphs of MgV4O7F5 (±7 meV/atom)

a) P1, 198.7 Å³ per formula unit, energy above the lowest 66 meV/atom; a = 5.221 Å, b = 5.270 Å, c = 7.252 Å, α = 94.1 °, β = 91.1 °, γ = 92.8 °
   Mg: 2 F at 2.01–2.41 Å, 4 O at 2.02–2.04 Å
   V: 3 to 4 O at 1.62–2.19 Å, 2 to 3 F at 1.90–2.14 Å
   O: 1 to 2 V at 1.62–2.19 Å, 0 to 1 Mg at 2.02–2.04 Å
   F: 2 V at 1.90–2.14 Å, 0 to 1 Mg at 2.01–2.41 Å

b) P1, 196.7 Å³ per formula unit, energy above the lowest 23 meV/atom; a = 5.098 Å, b = 5.347 Å, c = 7.235 Å, α = 85.8 °, β = 89.1 °, γ = 89.7 °
   Mg: 3 O at 1.93–2.15 Å, 3 F at 2.00–2.10 Å
   V: 3 to 4 O at 1.60–2.26 Å, 2 to 3 F at 1.90–2.15 Å
   O: 2 V at 1.60–2.26 Å, 0 to 1 Mg at 1.93–2.15 Å
   F: 2 V at 1.90–2.15 Å, 0 to 1 Mg at 2.00–2.10 Å

c) P1, 201.4 Å³ per formula unit, energy above the lowest 65 meV/atom; a = 5.188 Å, b = 5.507 Å, c = 7.067 Å, α = 93.5 °, β = 91.1 °, γ = 91.7 °
   Mg: 3 O at 1.95–2.31 Å, 3 F at 1.96–2.08 Å
   V: 3 to 4 O at 1.60–2.39 Å, 2 to 3 F at 1.94–2.11 Å
   O: 2 V at 1.60–2.39 Å, 0 to 1 Mg at 1.95–2.31 Å
   F: 2 V at 1.94–2.11 Å, 0 to 1 Mg at 1.96–2.08 Å

d) P1, 199.0 Å³ per formula unit, energy above the lowest 42 meV/atom; a = 5.088 Å, b = 5.304 Å, c = 8.846 Å, α = 106.6 °, β = 90.3 °, γ = 118.1 °
   Mg: 4 O at 1.98–2.36 Å, 2 F at 1.99–2.08 Å
   V: 3 to 4 O at 1.62–2.25 Å, 2 to 3 F at 1.89–2.14 Å
   O: 2 V at 1.62–2.25 Å, 0 to 1 Mg at 1.98–2.36 Å
   F: 2 V at 1.89–2.14 Å, 0 to 1 Mg at 1.99–2.08 Å

e) P1, 195.7 Å³ per formula unit, energy above the lowest 7 meV/atom; a = 5.020 Å, b = 5.320 Å, c = 8.746 Å, α = 107.3 °, β = 90.3 °, γ = 117.1 °
   Mg: 3 O at 2.00–2.03 Å, 3 F at 2.00–2.06 Å
   V: 3 to 4 O at 1.62–2.32 Å, 2 to 3 F at 1.88–2.20 Å
   O: 2 V at 1.62–2.32 Å, 0 to 1 Mg at 2.00–2.03 Å
   F: 2 V at 1.88–2.20 Å, 0 to 1 Mg at 2.00–2.06 Å

f) P1, 197.9 Å³ per formula unit, energy above the lowest 0 meV/atom; a = 5.046 Å, b = 5.310 Å, c = 8.856 Å, α = 72.6 °, β = 89.4 °, γ = 62.2 °
   Mg: 4 O at 2.01–2.16 Å, 2 F at 2.04–2.06 Å
   V: 3 to 4 O at 1.62–2.28 Å, 2 to 3 F at 1.89–2.14 Å
   O: 2 V at 1.62–2.28 Å, 0 to 1 Mg at 2.01–2.16 Å
   F: 2 V at 1.89–2.14 Å, 0 to 1 Mg at 2.04–2.06 Å

g) P1, 197.0 Å³ per formula unit, energy above the lowest 45 meV/atom; a = 4.954 Å, b = 5.375 Å, c = 8.830 Å, α = 72.3 °, β = 88.5 °, γ = 62.6 °
   Mg: 3 F at 1.95–2.16 Å, 3 O at 1.98–2.17 Å
   V: 3 to 4 O at 1.61–2.25 Å, 2 to 3 F at 1.89–2.27 Å
   O: 2 V at 1.61–2.25 Å, 0 to 1 Mg at 1.98–2.17 Å
   F: 2 V at 1.89–2.27 Å, 0 to 1 Mg at 1.95–2.16 Å

h) P1, 196.6 Å³ per formula unit, energy above the lowest 5 meV/atom; a = 5.011 Å, b = 5.310 Å, c = 8.855 Å, α = 106.0 °, β = 91.2 °, γ = 118.1 °
   Mg: 2 F at 1.92–2.08 Å, 4 O at 1.97–2.25 Å
   V: 3 to 4 O at 1.63–2.11 Å, 2 to 3 F at 1.88–2.31 Å
   O: 2 V at 1.63–2.11 Å, 0 to 1 Mg at 1.97–2.25 Å
   F: 2 V at 1.88–2.31 Å, 0 to 1 Mg at 1.92–2.08 Å


Lowest-energy products of mixtures of solids, 0 K

3 VF5 + 5 Sc = 3 V + 5 ScF3
Formation energies (eV): VF5 -15.6335; Sc 0.0000; V 0.0000; ScF3 -17.1288.
ΔE = 3×(0.0000) + 5×(-17.1288) − 3×(-15.6335) − 5×(0.0000) ≈ -38.74 ± 0.5 eV

CuTe + SrTe: no products of lower energy found

BaCl2 + CrCl3: no products of lower energy found